Relaxed crystal structures (calculated, machine-learned potential, ±0.05 eV per atom)

### Bi2SO2
Space group Pnnm (No. 58), 10 atoms in the conventional cell
Cell: a = 3.851 Å, b = 11.825 Å, c = 3.811 Å
Bi ×4 at 0.4165 0.3573 0.0000; neighbours 4 O at 2.21–2.39 Å, 4 S at 3.01–3.39 Å
S ×2 at 0.0000 0.5000 0.5000; neighbours 8 Bi at 3.01–3.39 Å
O ×4 at 0.4447 0.2491 0.5000; neighbours 4 Bi at 2.21–2.39 Å
Volume 86.8 Å³ per formula unit, formation energy -4.63 eV per formula unit

### PbBAsO5
Space group P3_1 (No. 144), 24 atoms in the conventional cell
Cell: a = 7.100 Å, c = 6.895 Å
B ×3 at 0.7737 0.4269 0.5659; neighbours 4 O at 1.44–1.52 Å
As ×3 at 0.6721 0.7415 0.7109; neighbours 4 O at 1.65–1.72 Å
Pb ×3 at 0.0633 0.3300 0.8779; neighbours 9 O at 2.49–2.89 Å
O ×3 at 0.6593 0.3806 0.0935; neighbours 2 B at 1.44 Å, 1 Pb at 2.60 Å
O ×3 at 0.8321 0.9218 0.8741; neighbours 1 As at 1.66 Å, 2 Pb at 2.52–2.64 Å
O ×3 at 0.4827 0.9949 0.1848; neighbours 1 B at 1.51 Å, 1 As at 1.72 Å, 2 Pb at 2.78–2.84 Å
O ×3 at 0.1954 0.7268 0.8946; neighbours 1 As at 1.65 Å, 2 Pb at 2.49–2.75 Å
O ×3 at 0.3475 0.1479 0.8887; neighbours 1 B at 1.52 Å, 1 As at 1.72 Å, 2 Pb at 2.71–2.89 Å
Volume 100.3 Å³ per formula unit, formation energy -14.81 eV per formula unit

### Li9Co5Mn2O16
Space group Cm (No. 8), 64 atoms in the conventional cell
Cell: a = 12.348 Å, b = 2.821 Å, c = 15.021 Å, β = 91.59 °
Li ×2 at 0.8080 0.5000 0.9401; neighbours 6 O at 1.98–2.17 Å
Li ×2 at 0.9438 0.0000 0.8019; neighbours 6 O at 2.02–2.30 Å
Li ×2 at 0.5608 0.0000 0.6780; neighbours 6 O at 1.94–2.16 Å
Li ×2 at 0.6880 0.0000 0.0687; neighbours 6 O at 2.05–2.09 Å
Li ×2 at 0.5610 0.5000 0.1985; neighbours 6 O at 2.00–2.20 Å
Li ×2 at 0.9370 0.5000 0.3198; neighbours 6 O at 1.92–2.22 Å
Li ×2 at 0.6774 0.5000 0.5507; neighbours 6 O at 2.03–2.29 Å
Li ×2 at 0.8212 0.0000 0.4403; neighbours 6 O at 2.06–2.20 Å
Li ×2 at 0.9998 0.5000 0.4976; neighbours 6 O at 2.04 Å
Mn ×2 at 0.9983 0.0000 0.0038; neighbours 6 O at 1.87–1.93 Å
Mn ×2 at 0.7517 0.5000 0.7476; neighbours 6 O at 1.89–1.93 Å
Co ×2 at 0.6251 0.0000 0.8762; neighbours 6 O at 2.02–2.11 Å
Co ×2 at 0.8793 0.0000 0.6197; neighbours 6 O at 1.81–2.01 Å
Co ×2 at 0.6227 0.5000 0.3757; neighbours 6 O at 1.80–1.97 Å
Co ×2 at 0.7501 0.0000 0.2513; neighbours 6 O at 1.90–1.93 Å
Co ×2 at 0.8724 0.5000 0.1277; neighbours 6 O at 1.89–1.94 Å
O ×2 at 0.9660 0.5000 0.9220; neighbours 2 Mn at 1.91 Å, 3 Li at 1.98–2.30 Å, 1 Co at 2.10 Å
O ×2 at 0.6056 0.5000 0.7812; neighbours 1 Mn at 1.89 Å, 2 Co at 2.02 Å, 3 Li at 2.03–2.16 Å
O ×2 at 0.7273 0.0000 0.6644; neighbours 2 Mn at 1.90 Å, 1 Co at 2.01 Å, 3 Li at 2.07–2.29 Å
O ×2 at 0.8502 0.0000 0.0405; neighbours 1 Mn at 1.92 Å, 2 Co at 1.94 Å, 3 Li at 2.06–2.12 Å
O ×2 at 0.7272 0.5000 0.1649; neighbours 3 Co at 1.89–1.93 Å, 3 Li at 2.07–2.13 Å
O ×2 at 0.6041 0.0000 0.2874; neighbours 3 Co at 1.90–1.95 Å, 3 Li at 2.00–2.13 Å
O ×2 at 0.8444 0.5000 0.5414; neighbours 2 Co at 1.88 Å, 4 Li at 2.05–2.09 Å
O ×2 at 0.9805 0.0000 0.4001; neighbours 1 Co at 1.80 Å, 5 Li at 1.92–2.07 Å
O ×2 at 0.6450 0.5000 0.9750; neighbours 1 Mn at 1.87 Å, 3 Li at 2.05–2.09 Å, 2 Co at 2.06 Å
O ×2 at 0.7855 0.0000 0.8316; neighbours 2 Mn at 1.93 Å, 3 Li at 2.02–2.17 Å, 1 Co at 2.11 Å
O ×2 at 0.8981 0.5000 0.7108; neighbours 1 Mn at 1.90 Å, 2 Co at 1.97 Å, 3 Li at 2.03–2.08 Å
O ×2 at 0.5212 0.0000 0.0899; neighbours 2 Mn at 1.93 Å, 1 Co at 1.94 Å, 3 Li at 2.09–2.20 Å
O ×2 at 0.8962 0.0000 0.2101; neighbours 3 Co at 1.89–1.92 Å, 3 Li at 2.05–2.22 Å
O ×2 at 0.7725 0.5000 0.3345; neighbours 3 Co at 1.90–1.97 Å, 3 Li at 2.05–2.20 Å
O ×2 at 0.5219 0.5000 0.5942; neighbours 1 Co at 1.81 Å, 5 Li at 1.94–2.05 Å
O ×2 at 0.6559 0.0000 0.4546; neighbours 2 Co at 1.88 Å, 4 Li at 2.03–2.06 Å
Volume 261.6 Å³ per formula unit, formation energy -58.70 eV per formula unit

### DyLuZn2
Space group Fm-3m (No. 225), 16 atoms in the conventional cell
Cell: a = 7.015 Å
Dy ×4 at 0.0000 0.0000 0.5000; neighbours 8 Zn at 3.04 Å, 6 Lu at 3.51 Å
Lu ×4 at 0.0000 0.5000 0.5000; neighbours 8 Zn at 3.04 Å, 6 Dy at 3.51 Å
Zn ×8 at 0.7500 0.7500 0.2500; neighbours 4 Dy at 3.04 Å, 4 Lu at 3.04 Å
Volume 86.3 Å³ per formula unit, formation energy -1.42 eV per formula unit

### Li9V12Te7O48
Space group P1 (No. 1), 76 atoms in the conventional cell
Cell: a = 5.426 Å, b = 10.217 Å, c = 18.459 Å, α = 95.57 °, β = 91.74 °, γ = 91.54 °
Li: neighbours 4 to 6 O at 1.88–2.35 Å
V: neighbours 4 to 6 O at 1.60–2.33 Å
Te: neighbours 3 to 5 O at 1.82–2.44 Å
O: neighbours 0 to 1 Te at 1.82–2.44 Å, 0 to 2 Li at 1.88–2.35 Å, 1 to 2 V at 1.60–2.33 Å
Volume 1017.6 Å³ per formula unit, formation energy -153.45 eV per formula unit

### Ca4Rh
Space group C2/m (No. 12), 10 atoms in the conventional cell
Cell: a = 13.432 Å, b = 3.591 Å, c = 9.469 Å, β = 134.60 °
Ca ×4 at 0.5606 0.0000 0.3088; neighbours 2 Rh at 3.02 Å, 10 Ca at 3.41–4.04 Å
Ca ×4 at 0.2446 0.5000 0.1832; neighbours 2 Rh at 3.00 Å, 10 Ca at 3.41–4.00 Å
Rh ×2 at 0.0000 0.0000 0.0000; neighbours 8 Ca at 3.00 Å
Volume 162.6 Å³ per formula unit, formation energy -0.46 eV per formula unit

Relaxed crystal structures (±1.2 kcal/mol per atom)

### MgCoN
Space group Pc (No. 7), 12 atoms in the conventional cell
Cell: a = 3.524 Å, b = 7.605 Å, c = 5.857 Å, β = 112.49 °
Mg ×2; neighbours 3 N at 2.12–2.30 Å
Mg ×2; neighbours 3 N at 2.10–2.20 Å
Co ×2; neighbours 3 N at 1.78–2.35 Å, 2 Co at 2.40–2.44 Å
Co ×2; neighbours 3 N at 1.88–1.93 Å, 2 Co at 2.40–2.44 Å
N ×2; neighbours 3 Co at 1.78–1.93 Å, 3 Mg at 2.20–2.30 Å
N ×2; neighbours 3 Co at 1.88–2.35 Å, 3 Mg at 2.10–2.12 Å
Volume 36.3 Å³ per formula unit, formation energy -13 kcal/mol

### MgMoW3Te2Se4S2
Space group P1 (No. 1), 13 atoms in the conventional cell
Cell: a = 3.298 Å, b = 3.299 Å, c = 39.984 Å, α = 90.01 °, β = 92.29 °, γ = 120.00 °
Mg ×1; neighbours 1 S at 2.72 Å, 1 Se at 2.90 Å
Te ×1; neighbours 3 Mo at 2.68 Å, 6 Te at 3.30 Å
Te ×1; neighbours 3 Mo at 2.68 Å, 6 Te at 3.30 Å
Mo ×1; neighbours 6 Te at 2.68 Å, 6 Mo at 3.30 Å
W ×1; neighbours 6 S at 2.43 Å
W ×1; neighbours 6 Se at 2.53 Å
W ×1; neighbours 6 Se at 2.53 Å
Se ×1; neighbours 3 W at 2.53 Å, 1 Mg at 2.90 Å
Se ×1; neighbours 3 W at 2.53 Å
Se ×1; neighbours 3 W at 2.53 Å
Se ×1; neighbours 3 W at 2.53 Å
S ×1; neighbours 3 W at 2.44 Å, 1 Mg at 2.72 Å
S ×1; neighbours 3 W at 2.43 Å
Volume 376.4 Å³ per formula unit, formation energy -151 kcal/mol